# Crystal structures of TmH2ClO2 (computed, ±0.9 kcal/mol)

a) P2_1/m, 69.0 Å³ per formula unit, relative energy 0.2 kcal/mol; a = 6.179 Å, b = 3.540 Å, c = 6.542 Å, β = 105.5 °
   Tm (0.281, 0.750, 0.110): 6 O at 2.30–2.36 Å, 2 Cl at 2.80 Å
   H (0.125, 0.250, 0.767): 1 O at 0.97 Å
   H (0.635, 0.250, 0.305): 1 O at 0.97 Å
   Cl (0.229, 0.250, 0.425): 2 Tm at 2.80 Å
   O (0.105, 0.250, 0.909): 1 H at 0.97 Å, 3 Tm at 2.30–2.36 Å
   O (0.544, 0.250, 0.160): 1 H at 0.97 Å, 3 Tm at 2.30–2.36 Å

b) Pnma, 68.8 Å³ per formula unit, relative energy 0.0 kcal/mol; a = 12.564 Å, b = 3.538 Å, c = 6.195 Å
   Tm (0.055, 0.750, 0.750): 6 O at 2.30–2.36 Å, 2 Cl at 2.80 Å
   H (0.153, 0.250, 0.048): 1 O at 0.97 Å
   H (0.883, 0.250, 0.691): 1 O at 0.97 Å
   Cl (0.213, 0.250, 0.612): 2 Tm at 2.80 Å
   O (0.080, 0.250, 0.998): 1 H at 0.97 Å, 3 Tm at 2.30–2.36 Å
   O (0.954, 0.250, 0.630): 1 H at 0.97 Å, 3 Tm at 2.30–2.36 Å